Crystal structures (calculated, ±0.05 eV/atom)

Cs2CaTm2W4O16
Space group P1 (No. 1), 25 atoms in the conventional cell
Cell: a = 7.406 Å, b = 7.671 Å, c = 7.969 Å, α = 91.78 °, β = 117.58 °, γ = 117.93 °
Cs ×1 at 0.7408 0.2454 0.7326; neighbours 14 O at 2.70–3.96 Å
Cs ×1 at 0.2469 0.7719 0.2115; neighbours 15 O at 2.83–4.03 Å
Ca ×1 at 0.7613 0.0126 0.9993; neighbours 8 O at 2.24–2.68 Å
Tm ×1 at 0.7426 0.7158 0.2370; neighbours 8 O at 2.16–3.18 Å
Tm ×1 at 0.2660 0.2420 0.7968; neighbours 7 O at 2.25–2.79 Å
W ×1 at 0.7142 0.7078 0.6923; neighbours 6 O at 1.84–2.09 Å
W ×1 at 0.2911 0.2884 0.3086; neighbours 6 O at 1.84–2.07 Å
W ×1 at 0.7987 0.3078 0.3058; neighbours 6 O at 1.83–2.11 Å
W ×1 at 0.2197 0.6996 0.7161; neighbours 6 O at 1.86–2.10 Å
O ×1 at 0.9605 0.6499 0.7505; neighbours 2 W at 1.93 Å, 2 Cs at 2.71–3.10 Å
O ×1 at 0.0368 0.3505 0.2385; neighbours 2 W at 1.96–1.99 Å, 1 Ca at 2.38 Å, 2 Cs at 2.93–3.42 Å
O ×1 at 0.5409 0.2448 0.3510; neighbours 2 W at 1.91–1.95 Å, 2 Cs at 2.70–3.04 Å
O ×1 at 0.4763 0.7757 0.6603; neighbours 2 W at 1.97 Å, 1 Ca at 2.42 Å, 2 Cs at 3.06–3.16 Å
O ×1 at 0.6371 0.3900 0.0870; neighbours 1 W at 1.93 Å, 2 Tm at 2.28–2.32 Å, 2 Cs at 3.52–3.64 Å
O ×1 at 0.3924 0.6441 0.9412; neighbours 1 W at 1.86 Å, 2 Tm at 2.35–2.79 Å, 1 Ca at 2.68 Å, 2 Cs at 3.13–3.72 Å
O ×1 at 0.8931 0.9525 0.6588; neighbours 1 W at 1.84 Å, 2 Tm at 2.25–3.18 Å, 2 Cs at 3.09–3.90 Å
O ×1 at 0.0912 0.0362 0.3194; neighbours 1 W at 1.84 Å, 1 Tm at 2.35 Å, 1 Ca at 2.51 Å, 2 Cs at 3.03–3.79 Å
O ×1 at 0.5415 0.5899 0.3843; neighbours 2 W at 2.00–2.09 Å, 1 Tm at 2.21 Å, 1 Cs at 2.97 Å
O ×1 at 0.4511 0.4060 0.6124; neighbours 2 W at 2.02–2.07 Å, 1 Tm at 2.45 Å, 1 Cs at 2.77 Å
O ×1 at 0.9878 0.6320 0.4324; neighbours 2 W at 1.96–2.11 Å, 1 Tm at 2.16 Å, 1 Cs at 3.04 Å
O ×1 at 0.0456 0.3793 0.5879; neighbours 2 W at 1.97–2.10 Å, 1 Tm at 2.40 Å, 1 Cs at 2.79 Å
O ×1 at 0.8009 0.7455 0.9540; neighbours 1 W at 1.84 Å, 1 Ca at 2.24 Å, 1 Tm at 2.48 Å, 2 Cs at 2.87–3.91 Å
O ×1 at 0.1769 0.2362 0.0375; neighbours 1 W at 1.86 Å, 1 Tm at 2.29 Å, 1 Ca at 2.58 Å, 3 Cs at 3.05–4.03 Å
O ×1 at 0.6954 0.0335 0.2464; neighbours 1 W at 1.83 Å, 1 Ca at 2.25 Å, 1 Tm at 2.62 Å, 2 Cs at 2.83–3.96 Å
O ×1 at 0.3484 0.9844 0.7967; neighbours 1 W at 1.87 Å, 1 Tm at 2.33 Å, 1 Ca at 2.61 Å, 2 Cs at 2.95–3.95 Å
Volume 336.3 Å³ per formula unit, formation energy -2.592 eV/atom

Cs2CaV2O7
Space group P2_1/c (No. 14), 48 atoms in the conventional cell
Cell: a = 10.552 Å, b = 6.061 Å, c = 15.173 Å, β = 117.27 °
Cs ×4 at 0.9629 0.2209 0.8229; neighbours 11 O at 3.06–3.68 Å
Cs ×4 at 0.4899 0.7718 0.3529; neighbours 11 O at 3.05–3.84 Å
Ca ×4 at 0.7650 0.2601 0.5157; neighbours 6 O at 2.34–2.40 Å
V ×4 at 0.1698 0.2251 0.6215; neighbours 4 O at 1.68–1.82 Å
V ×4 at 0.3349 0.2368 0.8663; neighbours 4 O at 1.68–1.81 Å
O ×4 at 0.1759 0.4138 0.5426; neighbours 1 V at 1.68 Å, 1 Ca at 2.36 Å, 3 Cs at 3.16–3.54 Å
O ×4 at 0.2216 0.9721 0.6030; neighbours 1 V at 1.69 Å, 1 Ca at 2.34 Å, 3 Cs at 3.06–3.84 Å
O ×4 at 0.0087 0.2135 0.6201; neighbours 1 V at 1.69 Å, 1 Ca at 2.34 Å, 3 Cs at 3.08–3.33 Å
O ×4 at 0.3010 0.3208 0.7426; neighbours 2 V at 1.81 Å, 3 Cs at 3.13–3.48 Å
O ×4 at 0.2518 0.9958 0.8633; neighbours 1 V at 1.69 Å, 1 Ca at 2.40 Å, 3 Cs at 3.05–3.17 Å
O ×4 at 0.5136 0.2099 0.9307; neighbours 1 V at 1.69 Å, 1 Ca at 2.37 Å, 3 Cs at 3.12–3.33 Å
O ×4 at 0.2745 0.4432 0.9111; neighbours 1 V at 1.68 Å, 1 Ca at 2.35 Å, 4 Cs at 3.22–3.68 Å
Volume 215.6 Å³ per formula unit, formation energy -2.679 eV/atom

CaCu
Space group Pnma (No. 62), 40 atoms in the conventional cell
Cell: a = 38.600 Å, b = 4.243 Å, c = 5.826 Å
Ca ×4 at 0.0358 0.2500 0.8742; neighbours 7 Cu at 3.04–3.23 Å, 10 Ca at 3.77–4.24 Å
Ca ×4 at 0.2642 0.7500 0.8744; neighbours 7 Cu at 3.04–3.22 Å, 10 Ca at 3.77–4.24 Å
Ca ×4 at 0.6359 0.2500 0.8743; neighbours 7 Cu at 3.03–3.22 Å, 10 Ca at 3.75–4.24 Å
Ca ×4 at 0.1641 0.7500 0.1231; neighbours 7 Cu at 3.03–3.23 Å, 10 Ca at 3.75–4.24 Å
Ca ×4 at 0.4359 0.2500 0.8743; neighbours 7 Cu at 3.03–3.23 Å, 10 Ca at 3.77–4.24 Å
Cu ×4 at 0.0939 0.7500 0.8916; neighbours 2 Cu at 2.51 Å, 7 Ca at 3.03–3.23 Å
Cu ×4 at 0.2939 0.7500 0.3571; neighbours 2 Cu at 2.51 Å, 7 Ca at 3.03–3.22 Å
Cu ×4 at 0.8061 0.2500 0.3593; neighbours 2 Cu at 2.51 Å, 7 Ca at 3.04–3.23 Å
Cu ×4 at 0.6061 0.2500 0.3915; neighbours 2 Cu at 2.51 Å, 7 Ca at 3.04–3.22 Å
Cu ×4 at 0.5060 0.2500 0.1083; neighbours 2 Cu at 2.51 Å, 7 Ca at 3.03–3.23 Å
Volume 47.7 Å³ per formula unit, formation energy -0.091 eV/atom